# Crystal structure (computed, ±3 kJ/mol per atom)

NaLiTe
Space group F-43m (No. 216), 12 atoms in the conventional cell
Cell: a = 6.828 Å
Na ×4 at 0.7500 0.2500 0.2500; neighbours 4 Te at 2.96 Å, 4 Li at 2.96 Å
Li ×4 at 0.0000 0.5000 0.0000; neighbours 4 Na at 2.96 Å
Te ×4 at 0.0000 0.5000 0.5000; neighbours 4 Na at 2.96 Å
Volume 79.6 Å³ per formula unit, formation energy -237 kJ/mol
Same arrangement of atoms: BeZrCd

# Crystal structure (±0.05 eV per atom)

NaLiTl2
Space group Pmm2 (No. 25), 4 atoms in the conventional cell
Cell: a = 3.289 Å, b = 5.035 Å, c = 5.542 Å
Na ×1; neighbours 8 Tl at 3.15–3.27 Å, 2 Li at 3.20 Å, 2 Na at 3.29 Å
Li ×1; neighbours 8 Tl at 3.10–3.33 Å, 2 Na at 3.20 Å
Tl ×1; neighbours 4 Li at 3.12–3.33 Å, 4 Na at 3.15 Å, 4 Tl at 3.15–3.29 Å
Tl ×1; neighbours 4 Li at 3.10 Å, 4 Tl at 3.15–3.29 Å, 4 Na at 3.18–3.27 Å
Volume 91.8 Å³ per formula unit, formation energy -0.73 eV per formula unit